# Ternary bromides from CaBr2 and bromides of the alkali metals (computed, ±0.04 eV)

- K: reaction KBr + CaBr2 -> KCaBr3, reaction energy per formula unit formed -0.16 eV
- Rb: reaction RbBr + CaBr2 -> RbCaBr3, reaction energy per formula unit formed -0.22 eV
- Cs: reaction CsBr + CaBr2 -> CsCaBr3, reaction energy per formula unit formed -0.25 eV

* * *

# Ternary fluorides from CaF2 and fluorides of the alkali metals

- K: reaction KF + CaF2 -> KCaF3, reaction energy per formula unit formed 0.01 eV, change in volume 6.4 %
- Rb: reaction RbF + CaF2 -> RbCaF3, reaction energy per formula unit formed -0.10 eV, change in volume 4.1 %
- Cs: reaction CsF + CaF2 -> CsCaF3, reaction energy per formula unit formed -0.26 eV, change in volume -2.1 %

* * *

# Ternary tellurides from CdTe and tellurides of the alkali metals (±0.3 eV)

| element | reaction | energy per formula unit of product (eV) | change in volume (%) |
| --- | --- | --- | --- |
| K | K2Te + 3 CdTe = K2Cd3Te4 | -0.40 | -8.6 |
| Rb | Rb2Te + 3 CdTe = Rb2Cd3Te4 | -0.63 | -10.4 |
| Cs | Cs2Te + 3 CdTe = Cs2Cd3Te4 | -0.92 | -5.6 |

* * *

# Ternary bromides from CsBr and bromides of the 3d metals (±6 kJ/mol)

| element | reaction | reaction energy per formula unit formed (kJ/mol) |
| --- | --- | --- |
| Mn | MnBr2 + 3 CsBr -> Cs3MnBr5 | -27 |
| Fe | FeBr2 + 3 CsBr -> Cs3FeBr5 | -31 |
| Co | CoBr2 + 3 CsBr -> Cs3CoBr5 | -44 |
| Zn | ZnBr2 + 3 CsBr -> Cs3ZnBr5 | -55 |